Crystal structures (calculated, ±0.05 eV/atom)

### TiTaMo2
Space group Fm-3m (No. 225), 16 atoms in the conventional cell
Cell: a = 6.367 Å
Ta ×4; neighbours 8 Mo at 2.76 Å, 6 Ti at 3.18 Å
Ti ×4; neighbours 8 Mo at 2.76 Å, 6 Ta at 3.18 Å
Mo ×8; neighbours 4 Ti at 2.76 Å, 4 Ta at 2.76 Å, 6 Mo at 3.18 Å
Volume 64.5 Å³ per formula unit, formation energy -0.075 eV/atom
Same arrangement of atoms: Hf2MnIr, YbPd2Bi, HfRu2Ga, FeIrAl2

---

### TaVMo2
Space group Fm-3m (No. 225), 16 atoms in the conventional cell
Cell: a = 6.284 Å
Ta ×4; neighbours 8 Mo at 2.72 Å, 6 V at 3.14 Å
V ×4; neighbours 8 Mo at 2.72 Å, 6 Ta at 3.14 Å
Mo ×8; neighbours 4 V at 2.72 Å, 4 Ta at 2.72 Å, 6 Mo at 3.14 Å
Volume 62.0 Å³ per formula unit, formation energy -0.112 eV/atom
Same arrangement of atoms: MgY2Os, MgPd2In, Ti2ReFe, SrLaZr2

---

### TaMoW
Space group Fmm2 (No. 42), 12 atoms in the conventional cell
Cell: a = 3.188 Å, b = 4.555 Å, c = 13.457 Å
Ta ×4; neighbours 4 Mo at 2.77–3.21 Å, 6 Ta at 2.78–3.19 Å, 4 W at 2.78–3.22 Å
Mo ×4; neighbours 4 W at 2.70–3.15 Å, 4 Ta at 2.77–3.21 Å, 6 Mo at 2.78–3.19 Å
W ×4; neighbours 4 Mo at 2.70–3.15 Å, 6 W at 2.78–3.19 Å, 4 Ta at 2.78–3.22 Å
Volume 48.8 Å³ per formula unit, formation energy -0.069 eV/atom

---

### TaMoW2
Space group P4/mmm (No. 123), 4 atoms in the conventional cell
Cell: a = 4.502 Å, c = 3.186 Å
Ta ×1; neighbours 8 W at 2.76 Å, 4 Mo at 3.18 Å, 2 Ta at 3.19 Å
Mo ×1; neighbours 8 W at 2.76 Å, 4 Ta at 3.18 Å, 2 Mo at 3.19 Å
W ×2; neighbours 4 Ta at 2.76 Å, 4 Mo at 2.76 Å, 6 W at 3.18 Å
Volume 64.6 Å³ per formula unit, formation energy -0.069 eV/atom
Same arrangement of atoms: Ti2MoTc, MgSc2Ir, Nb2VRu, Hf2RePt

---

### MoTc3
Space group Pm-3m (No. 221), 4 atoms in the conventional cell
Cell: a = 3.880 Å
Tc ×3; neighbours 4 Mo at 2.74 Å, 8 Tc at 2.74 Å
Mo ×1; neighbours 12 Tc at 2.74 Å
Volume 58.4 Å³ per formula unit, formation energy 0.119 eV/atom
Same arrangement of atoms: MgCd3, LiAu3, Fe3Sn, RbSr3

---

### MoTc3
Space group P-6m2 (No. 187), 4 atoms in the conventional cell
Cell: a = 2.749 Å, c = 8.919 Å
Tc ×1; neighbours 12 Tc at 2.68–2.75 Å
Tc ×2; neighbours 9 Tc at 2.68–2.75 Å, 3 Mo at 2.79 Å
Mo ×1; neighbours 6 Mo at 2.75 Å, 6 Tc at 2.79 Å
Volume 58.4 Å³ per formula unit, formation energy 0.118 eV/atom
Same arrangement of atoms: Ag3In, LiMg3, Tc3Pd

Crystal structures (±5 kJ/mol per atom)

MoTc3
Space group I4/mmm (No. 139), 8 atoms in the conventional cell
Cell: a = 3.879 Å, c = 7.769 Å
Tc ×4 at 0.5000 0.0000 0.7500; neighbours 8 Tc at 2.74 Å, 4 Mo at 2.74 Å
Tc ×2 at 0.5000 0.5000 0.0000; neighbours 4 Mo at 2.74 Å, 8 Tc at 2.74 Å
Mo ×2 at 0.0000 0.0000 0.0000; neighbours 12 Tc at 2.74 Å
Volume 58.5 Å³ per formula unit, formation energy 49 kJ/mol

TiMoTc2
Space group Fm-3m (No. 225), 16 atoms in the conventional cell
Cell: a = 6.186 Å
Ti ×4 at 0.0000 0.0000 0.0000; neighbours 8 Tc at 2.68 Å, 6 Mo at 3.09 Å
Tc ×8 at 0.2500 0.7500 0.7500; neighbours 4 Mo at 2.68 Å, 4 Ti at 2.68 Å, 6 Tc at 3.09 Å
Mo ×4 at 0.0000 0.5000 0.0000; neighbours 8 Tc at 2.68 Å, 6 Ti at 3.09 Å
Volume 59.2 Å³ per formula unit, formation energy -134 kJ/mol

Ti2MoTc
Space group P4/mmm (No. 123), 4 atoms in the conventional cell
Cell: a = 4.417 Å, c = 3.119 Å
Ti ×2 at 0.0000 0.5000 0.0000; neighbours 4 Tc at 2.70 Å, 4 Mo at 2.70 Å, 6 Ti at 3.12 Å
Tc ×1 at 0.5000 0.5000 0.5000; neighbours 8 Ti at 2.70 Å, 2 Tc at 3.12 Å, 4 Mo at 3.12 Å
Mo ×1 at 0.0000 0.0000 0.5000; neighbours 8 Ti at 2.70 Å, 2 Mo at 3.12 Å, 4 Tc at 3.12 Å
Volume 60.8 Å³ per formula unit, formation energy -78 kJ/mol

VMoTc2
Space group Fm-3m (No. 225), 16 atoms in the conventional cell
Cell: a = 6.121 Å
V ×4 at 0.5000 0.0000 0.5000; neighbours 8 Tc at 2.65 Å, 6 Mo at 3.06 Å
Tc ×8 at 0.7500 0.2500 0.2500; neighbours 4 Mo at 2.65 Å, 4 V at 2.65 Å, 6 Tc at 3.06 Å
Mo ×4 at 0.0000 0.5000 0.0000; neighbours 8 Tc at 2.65 Å, 6 V at 3.06 Å
Volume 57.3 Å³ per formula unit, formation energy -74 kJ/mol